Crystal structures of CsMg14Hf (computed, machine-learned potential, ±10 kJ/mol)

1) P-6m2, 396.2 Å³ per formula unit, relative energy 0.0 kJ/mol
   Cs: 18 Mg at 3.29–4.59 Å
   Hf: 12 Mg at 3.09–3.29 Å
   Mg: 10 to 12 Mg at 3.07–3.41 Å, 0 to 3 Cs at 3.29–4.59 Å, 0 to 2 Hf at 3.09–3.29 Å
2) Amm2, 394.3 Å³ per formula unit, relative energy 50.7 kJ/mol
   Cs: 14 Mg at 3.15–4.39 Å, 3 Hf at 3.32–5.15 Å
   Hf: 10 Mg at 3.09–3.47 Å, 3 Cs at 3.32–5.15 Å
   Mg: 5 to 12 Mg at 3.03–3.45 Å, 0 to 2 Hf at 3.09–3.47 Å, 0 to 2 Cs at 3.15–4.39 Å

* * *

Crystal structures of CsMg14HfO15 (±5 kcal/mol)

a) Pm, 391.8 Å³ per formula unit, relative energy 20.1 kcal/mol; a = 7.727 Å, b = 4.057 Å, c = 12.511 Å, β = 92.5 °
   Cs: 9 O at 2.83–3.94 Å
   Hf: 5 O at 1.99–2.20 Å
   Mg: 3 to 5 O at 1.89–2.26 Å
   O: 2 to 5 Mg at 1.89–2.26 Å, 0 to 2 Hf at 1.99–2.20 Å, 0 to 2 Cs at 2.83–3.94 Å

b) Pmm2, 407.4 Å³ per formula unit, relative energy 0.0 kcal/mol; a = 4.110 Å, b = 8.359 Å, c = 11.859 Å
   Cs: 5 O at 2.86–3.37 Å
   Hf: 5 O at 1.99–2.46 Å
   Mg: 3 to 6 O at 1.89–2.30 Å
   O: 3 to 6 Mg at 1.89–2.30 Å, 0 to 2 Cs at 2.86–3.37 Å, 0 to 2 Hf at 1.99–2.46 Å

c) Pmm2, 334.3 Å³ per formula unit, relative energy 113.6 kcal/mol; a = 4.276 Å, b = 8.761 Å, c = 8.924 Å
   Cs: 9 O at 2.37–3.49 Å
   Hf: 6 O at 2.09–2.26 Å
   Mg: 3 to 6 O at 1.89–2.42 Å
   O: 3 to 6 Mg at 1.89–2.42 Å, 0 to 2 Hf at 2.09–2.26 Å, 0 to 2 Cs at 2.37–3.49 Å

d) Pmm2, 411.6 Å³ per formula unit, relative energy 33.4 kcal/mol; a = 4.114 Å, b = 8.305 Å, c = 12.046 Å
   Cs: 5 O at 2.82–3.53 Å
   Hf: 5 O at 2.01–2.06 Å
   Mg: 2 to 6 O at 1.95–2.57 Å
   O: 3 to 6 Mg at 1.95–2.57 Å, 0 to 2 Cs at 2.82–3.53 Å, 0 to 2 Hf at 2.01–2.06 Å

* * *

Crystal structures of CsMg14La (±10 kJ/mol)

A) Amm2, 413.9 Å³ per formula unit, relative energy 0.0 kJ/mol; a = 10.859 Å, b = 6.745 Å, c = 11.303 Å
   Cs: 12 Mg at 3.29–4.14 Å, 3 La at 3.37–5.58 Å
   La: 12 Mg at 3.27–3.93 Å, 3 Cs at 3.37–5.58 Å
   Mg: 6 to 12 Mg at 3.06–3.44 Å, 0 to 2 La at 3.27–3.93 Å, 0 to 2 Cs at 3.29–4.14 Å

B) P-6m2, 427.3 Å³ per formula unit, relative energy 3.3 kJ/mol; a = 6.823 Å, c = 10.599 Å
   Cs: 18 Mg at 3.41–4.76 Å, 2 La at 5.30 Å
   La: 12 Mg at 3.31–3.41 Å, 2 Cs at 5.30 Å
   Mg: 8 to 12 Mg at 3.17–3.52 Å, 0 to 2 La at 3.31–3.41 Å, 0 to 3 Cs at 3.41–4.76 Å

* * *

Crystal structures of CsMg14LaO16 (±5 kcal/mol)

a) Pm, 375.8 Å³ per formula unit, relative energy 0.0 kcal/mol; a = 8.285 Å, b = 4.079 Å, c = 11.169 Å, β = 95.4 °
   Cs: 10 O at 2.76–3.98 Å
   La: 5 O at 2.23–2.85 Å
   Mg: 4 to 6 O at 1.87–2.41 Å
   O: 2 to 6 Mg at 1.87–2.41 Å, 0 to 2 La at 2.23–2.85 Å, 0 to 2 Cs at 2.76–3.98 Å

b) Amm2, 362.6 Å³ per formula unit, relative energy 63.2 kcal/mol; a = 3.988 Å, b = 13.666 Å, c = 13.306 Å
   Cs: 12 O at 2.61–3.97 Å
   La: 8 O at 2.34–2.84 Å
   Mg: 4 to 6 O at 1.99–2.43 Å
   O: 2 to 6 Mg at 1.99–2.43 Å, 0 to 2 La at 2.34–2.84 Å, 0 to 2 Cs at 2.61–3.97 Å

* * *

Crystal structures of CsMg14Mo (±2 kcal/mol)

A) Amm2, 380.7 Å³ per formula unit, relative energy 9.6 kcal/mol; a = 10.617 Å, b = 6.412 Å, c = 11.184 Å
   Cs: 14 Mg at 3.10–4.22 Å, 2 Mo at 3.26 Å
   Mg: 6 to 12 Mg at 2.98–3.42 Å, 0 to 2 Mo at 2.90–3.56 Å, 0 to 2 Cs at 3.10–4.22 Å
   Mo: 10 Mg at 2.90–3.56 Å, 2 Cs at 3.26 Å
B) P-6m2, 382.7 Å³ per formula unit, relative energy 0.0 kcal/mol; a = 6.469 Å, c = 10.560 Å
   Cs: 18 Mg at 3.23–4.49 Å
   Mg: 10 to 12 Mg at 2.99–3.51 Å, 0 to 3 Cs at 3.23–4.49 Å, 0 to 2 Mo at 2.95–3.23 Å
   Mo: 12 Mg at 2.95–3.23 Å

* * *

Crystal structures of CsMg14Nb (±7 meV/atom)

a) P1, 383.0 Å³ per formula unit, relative energy 0 meV/atom
   Cs: 3 Nb at 3.04–4.91 Å, 16 Mg at 3.16–4.69 Å, 2 Cs at 6.06 Å
   Mg: 6 to 12 Mg at 2.97–3.52 Å, 0 to 2 Nb at 2.96–3.63 Å, 0 to 2 Cs at 3.16–4.69 Å
   Nb: 11 Mg at 2.96–3.63 Å, 3 Cs at 3.04–4.91 Å
b) P-6m2, 387.9 Å³ per formula unit, relative energy 24 meV/atom
   Cs: 18 Mg at 3.26–4.53 Å
   Mg: 10 to 12 Mg at 3.03–3.45 Å, 0 to 3 Cs at 3.26–4.53 Å, 0 to 2 Nb at 3.02–3.26 Å
   Nb: 12 Mg at 3.02–3.26 Å